BaY2Q4, Q = O, S and Se, space group Pnma (No. 62) (calculated, from a machine-learned potential, ±3 kJ/mol per atom)

compound,a (Å),b (Å),c (Å),volume per formula unit (Å³),energy of formation (kJ/mol)
BaY2O4,10.352,3.439,12.085,107.6,−2501
BaY2S4,12.161,4.013,14.441,176.2,−1701
BaY2Se4,12.663,4.160,15.040,198.1,−1572


MYb3, M = Mg, Ca, Sr and Ba, space group P6_3/mmc (No. 194) (±5 kJ/mol per atom)

compound: MgYb3, CaYb3, SrYb3, BaYb3
a (Å): 7.321, 7.749, 7.957, 8.045
c (Å): 5.945, 6.300, 6.435, 6.512
volume per formula unit (Å³): 138.0, 163.8, 176.4, 182.5
energy of formation (kJ/mol): −2, 8, 9, 4